# Crystal structures (computed, ±3 kJ/mol per atom)

CuO
Space group C2/c (No. 15), 8 atoms in the conventional cell
Cell: a = 4.449 Å, b = 3.666 Å, c = 5.148 Å, β = 94.29 °
Cu ×4 at 0.7500 0.7500 0.0000
O ×4 at 0.0000 0.4684 0.2500
Volume 20.9 Å³ per formula unit, formation energy -155 kJ/mol

---

RbMg14CrO16
Space group Pmm2 (No. 25), 32 atoms in the conventional cell
Cell: a = 4.237 Å, b = 8.496 Å, c = 8.839 Å
Rb ×1 at 0.0000 0.5000 0.0369
Mg ×1 at 0.0000 0.0000 0.9997
Mg ×1 at 0.0000 0.5000 0.5139
Mg ×2 at 0.5000 0.2529 0.9853
Mg ×2 at 0.5000 0.2494 0.5050
Mg ×1 at 0.5000 0.5000 0.7408
Mg ×1 at 0.5000 0.0000 0.7511
Mg ×1 at 0.5000 0.5000 0.2811
Mg ×1 at 0.5000 0.0000 0.2411
Mg ×2 at 0.0000 0.2541 0.7534
Mg ×2 at 0.0000 0.2505 0.2573
Cr ×1 at 0.0000 0.0000 0.5003
O ×1 at 0.0000 0.5000 0.7275
O ×1 at 0.0000 0.0000 0.7253
O ×1 at 0.0000 0.5000 0.3026
O ×1 at 0.0000 0.0000 0.2658
O ×2 at 0.5000 0.2416 0.7400
O ×2 at 0.5000 0.2554 0.2505
O ×1 at 0.5000 0.5000 0.9536
O ×1 at 0.5000 0.0000 0.9999
O ×1 at 0.5000 0.5000 0.5084
O ×1 at 0.5000 0.0000 0.4931
O ×2 at 0.0000 0.2204 0.9886
O ×2 at 0.0000 0.2343 0.4993
Volume 318.1 Å³ per formula unit, formation energy -8595 kJ/mol

---

ZnMn4S8
Space group R-3m (No. 166), 39 atoms in the conventional cell
Cell: a = 6.875 Å, c = 17.849 Å
Mn ×3 at 0.6667 0.3333 0.8333
Mn ×9 at 0.8333 0.6667 0.6667
Zn ×3 at 0.0000 0.0000 0.0000
S ×18 at 0.8273 0.1727 0.9253
S ×6 at 0.0000 0.0000 0.7396
Volume 243.5 Å³ per formula unit, formation energy -912 kJ/mol
Same arrangement of atoms: MgMn4S8, MgNi4O8, ZnFe4S8, MgMn4O8